# Relaxed crystal structures (calculated, ±1.2 kcal/mol per atom)

### U4Te3O4
Space group I4/mmm (No. 139), 22 atoms in the conventional cell
Cell: a = 4.006 Å, c = 27.377 Å
U ×4 at 0.0000 0.0000 0.5707; neighbours 4 O at 2.28 Å, 5 Te at 3.43–3.87 Å
U ×4 at 0.0000 0.0000 0.8397; neighbours 4 O at 2.42 Å, 5 Te at 3.17–3.49 Å
Te ×2 at 0.5000 0.5000 0.5000; neighbours 8 U at 3.43 Å
Te ×4 at 0.5000 0.5000 0.7878; neighbours 6 U at 3.17–3.87 Å
O ×8 at 0.0000 0.5000 0.8893; neighbours 4 U at 2.28–2.42 Å
Volume 219.6 Å³ per formula unit, formation energy -658 kcal/mol

---

### Bi3P2O10
Space group P1 (No. 1), 15 atoms in the conventional cell
Cell: a = 5.238 Å, b = 6.760 Å, c = 7.046 Å, α = 110.97 °, β = 111.50 °, γ = 92.11 °
Bi ×1 at 0.6153 0.8538 0.2474; neighbours 6 O at 2.18–2.72 Å
Bi ×1 at 0.2602 0.5661 0.6786; neighbours 6 O at 2.15–2.48 Å
Bi ×1 at 0.9767 0.0027 0.9629; neighbours 6 O at 2.16–2.59 Å
P ×1 at 0.5827 0.3941 0.3131; neighbours 4 O at 1.52–1.55 Å
P ×1 at 0.2829 0.0490 0.6042; neighbours 4 O at 1.52–1.57 Å
O ×1 at 0.1025 0.9024 0.6576; neighbours 1 P at 1.57 Å, 2 Bi at 2.36–2.48 Å
O ×1 at 0.1914 0.7334 0.9738; neighbours 3 Bi at 2.15–2.22 Å
O ×1 at 0.6704 0.7605 0.9370; neighbours 3 Bi at 2.16–2.21 Å
O ×1 at 0.1230 0.0106 0.3585; neighbours 1 P at 1.54 Å, 2 Bi at 2.55–2.59 Å
O ×1 at 0.3151 0.4600 0.3444; neighbours 1 P at 1.55 Å, 1 Bi at 2.33 Å
O ×1 at 0.5655 0.9813 0.6420; neighbours 1 P at 1.52 Å, 2 Bi at 2.44–2.72 Å
O ×1 at 0.8078 0.4245 0.5421; neighbours 1 P at 1.54 Å, 1 Bi at 2.23 Å
O ×1 at 0.6906 0.5302 0.2165; neighbours 1 P at 1.52 Å, 1 Bi at 2.19 Å
O ×1 at 0.5091 0.1564 0.1503; neighbours 1 P at 1.54 Å, 2 Bi at 2.40–2.59 Å
O ×1 at 0.3101 0.2846 0.7577; neighbours 1 P at 1.54 Å, 1 Bi at 2.17 Å
Volume 212.7 Å³ per formula unit, formation energy -605 kcal/mol

---

### YNiCuSi2
Space group I-4m2 (No. 119), 10 atoms in the conventional cell
Cell: a = 3.947 Å, c = 9.727 Å
Y ×2 at 0.0000 0.5000 0.2500; neighbours 10 Si at 3.03–3.68 Å, 4 Ni at 3.13 Å, 4 Cu at 3.13 Å, 4 Y at 3.95 Å
Cu ×2 at 0.5000 0.5000 0.5000; neighbours 4 Si at 2.34 Å, 4 Ni at 2.79 Å, 4 Y at 3.13 Å
Si ×4 at 0.5000 0.0000 0.3715; neighbours 2 Cu at 2.34 Å, 2 Ni at 2.34 Å, 1 Si at 2.36 Å, 5 Y at 3.03–3.68 Å
Ni ×2 at 0.0000 0.0000 0.5000; neighbours 4 Si at 2.34 Å, 4 Cu at 2.79 Å, 4 Y at 3.13 Å
Volume 75.8 Å³ per formula unit, formation energy -84 kcal/mol
Same arrangement of atoms: CePdCuSi2, CeNiCuSi2, CeRuCuSi2, NdFeCoSi2

---

### Cs2AuSbBr6
Space group Fm-3m (No. 225), 40 atoms in the conventional cell
Cell: a = 11.038 Å
Cs ×8 at 0.7500 0.7500 0.2500; neighbours 12 Br at 3.90 Å
Sb ×4 at 0.5000 0.5000 0.5000; neighbours 6 Br at 2.77 Å
Au ×4 at 0.0000 0.0000 0.0000; neighbours 6 Br at 2.75 Å
Br ×24 at 0.7509 0.5000 0.5000; neighbours 1 Au at 2.75 Å, 1 Sb at 2.77 Å, 4 Cs at 3.90 Å
Volume 336.2 Å³ per formula unit, formation energy -251 kcal/mol
Same arrangement of atoms: Cs2CuYBr6, K2NaDyCl6, Rb2NaSbF6, Rb2LiCoF6

---

### GeO2
Space group Pa-3 (No. 205), 12 atoms in the conventional cell
Cell: a = 4.662 Å
Ge ×4 at 0.0000 0.5000 0.5000; neighbours 6 O at 1.91 Å
O ×8 at 0.3439 0.1561 0.8439; neighbours 3 Ge at 1.91 Å
Volume 25.3 Å³ per formula unit, formation energy -122 kcal/mol
Same arrangement of atoms: TiS2, MgH2, CrO2, SnO2

---

### Na4Y2Sn2Si3S3O24
Space group P1 (No. 1), 114 atoms in the conventional cell
Cell: a = 8.932 Å, b = 8.936 Å, c = 22.743 Å, α = 88.50 °, β = 89.77 °, γ = 60.15 °
Na: neighbours 5 to 8 O at 2.21–3.03 Å
Y: neighbours 6 to 7 O at 2.07–2.82 Å
Si: neighbours 4 O at 1.58–1.70 Å
Sn: neighbours 5 to 6 O at 1.91–2.63 Å
S: neighbours 4 O at 1.43–1.52 Å
O: neighbours 0 to 1 Si at 1.58–1.70 Å, 0 to 1 Y at 2.07–2.82 Å, 0 to 2 Na at 2.21–3.03 Å, 0 to 1 S at 1.43–1.52 Å, 0 to 1 Sn at 1.91–2.63 Å
Volume 524.6 Å³ per formula unit, formation energy -2130 kcal/mol

---

### Rb2NaBiBr6
Space group Fm-3m (No. 225), 40 atoms in the conventional cell
Cell: a = 11.232 Å
Rb ×8 at 0.2500 0.2500 0.2500; neighbours 12 Br at 3.97 Å
Na ×4 at 0.5000 0.5000 0.0000; neighbours 6 Br at 2.81 Å
Bi ×4 at 0.5000 0.0000 0.0000; neighbours 6 Br at 2.81 Å
Br ×24 at 0.2501 0.5000 0.0000; neighbours 1 Na at 2.81 Å, 1 Bi at 2.81 Å, 4 Rb at 3.97 Å
Volume 354.3 Å³ per formula unit, formation energy -331 kcal/mol
Same arrangement of atoms: K2NaTlF6, K2TlHgBr6, TiSn2NbO6, Sr2CeSnO6

---

### Y2TiO5
Space group Pnma (No. 62), 32 atoms in the conventional cell
Cell: a = 10.287 Å, b = 3.679 Å, c = 11.199 Å
Y ×4 at 0.6364 0.7500 0.4433; neighbours 7 O at 2.30–2.35 Å
Y ×4 at 0.6163 0.7500 0.7768; neighbours 7 O at 2.26–2.37 Å
Ti ×4 at 0.6734 0.7500 0.1188; neighbours 5 O at 1.77–1.94 Å
O ×4 at 0.7659 0.7500 0.6162; neighbours 2 Ti at 1.94 Å, 2 Y at 2.35–2.37 Å
O ×4 at 0.0057 0.7500 0.3466; neighbours 1 Ti at 1.77 Å, 2 Y at 2.36 Å
O ×4 at 0.7559 0.7500 0.2701; neighbours 1 Ti at 1.90 Å, 3 Y at 2.26–2.30 Å
O ×4 at 0.5056 0.2500 0.3946; neighbours 4 Y at 2.29–2.34 Å
O ×4 at 0.7750 0.2500 0.4566; neighbours 1 Ti at 1.89 Å, 3 Y at 2.30–2.33 Å
Volume 106.0 Å³ per formula unit, formation energy -700 kcal/mol